## Crystal structures of ErNiGe2 (calculated, ±3 kJ/mol)

A) Cmcm, 68.3 Å³ per formula unit, relative energy 3.8 kJ/mol; a = 4.000 Å, b = 16.882 Å, c = 4.044 Å
   Er (0.000, 0.608, 0.750): 10 Ge at 3.06–3.22 Å, 5 Ni at 3.07–3.65 Å, 6 Er at 4.00–4.17 Å
   Ni (0.000, 0.824, 0.750): 5 Ge at 2.27–2.37 Å, 5 Er at 3.07–3.65 Å
   Ge (0.000, 0.958, 0.750): 1 Ni at 2.27 Å, 2 Ge at 2.46 Å, 6 Er at 3.06–3.22 Å
   Ge (0.500, 0.749, 0.750): 4 Ni at 2.37 Å, 4 Ge at 2.84 Å, 4 Er at 3.11–3.15 Å
B) Immm, 68.0 Å³ per formula unit, relative energy 0.0 kJ/mol; a = 4.115 Å, b = 8.406 Å, c = 15.720 Å
   Er (0.000, 0.500, 0.204): 9 Ge at 2.87–3.40 Å, 6 Ni at 3.07–3.14 Å, 4 Er at 3.80–4.12 Å
   Er (0.000, 0.258, 0.000): 4 Ni at 3.11 Å, 10 Ge at 3.14–3.24 Å, 6 Er at 3.80–4.34 Å
   Ni (0.000, 0.250, 0.352): 5 Ge at 2.33–2.56 Å, 5 Er at 3.07–3.14 Å
   Ge (0.500, 0.658, 0.303): 3 Ni at 2.33–2.56 Å, 1 Ge at 2.65 Å, 4 Er at 2.88–3.21 Å
   Ge (0.000, 0.500, 0.421): 2 Ni at 2.36 Å, 1 Ge at 2.50 Å, 5 Er at 3.24–3.40 Å
   Ge (0.500, 0.500, 0.077): 2 Ni at 2.38 Å, 1 Ge at 2.42 Å, 6 Er at 2.87–3.14 Å

## Crystal structures of ErPdSn (±7 meV/atom)

a) P-62m, 62.1 Å³ per formula unit, relative energy 0 meV/atom; a = 7.429 Å, c = 3.898 Å
   Er (0.404, 0.404, 0.000): 5 Pd at 2.98 Å, 6 Sn at 3.16–3.28 Å, 6 Er at 3.90–3.92 Å
   Sn (0.739, 0.739, 0.500): 4 Pd at 2.75–2.79 Å, 6 Er at 3.16–3.28 Å, 2 Sn at 3.35 Å
   Pd (0.667, 0.333, 0.500): 3 Sn at 2.79 Å, 6 Er at 2.98 Å
   Pd (0.000, 0.000, 0.000): 6 Sn at 2.75 Å, 3 Er at 3.00 Å
b) Pnma, 62.9 Å³ per formula unit, relative energy 10 meV/atom; a = 7.039 Å, b = 4.560 Å, c = 7.836 Å
   Er (0.508, 0.250, 0.292): 6 Pd at 3.04–3.31 Å, 6 Sn at 3.14–3.25 Å, 6 Er at 3.58–4.56 Å
   Sn (0.696, 0.250, 0.913): 4 Pd at 2.65–2.84 Å, 6 Er at 3.14–3.25 Å
   Pd (0.794, 0.250, 0.584): 4 Sn at 2.65–2.84 Å, 6 Er at 3.04–3.31 Å

## Crystal structures of ErPt2Si2 (±3 kJ/mol)

a) Fmmm, 83.3 Å³ per formula unit, relative energy 25.5 kJ/mol; a = 5.588 Å, b = 6.103 Å, c = 9.771 Å
   Er (0.000, 0.500, 0.500): 10 Si at 3.02–3.73 Å, 8 Pt at 3.20 Å, 4 Er at 4.14 Å
   Si (0.500, 0.000, 0.118): 1 Si at 2.30 Å, 4 Pt at 2.44 Å, 5 Er at 3.02–3.73 Å
   Pt (0.250, 0.250, 0.250): 4 Si at 2.44 Å, 4 Pt at 2.79–3.05 Å, 4 Er at 3.20 Å

b) I4/mmm, 85.8 Å³ per formula unit, relative energy 55.3 kJ/mol; a = 4.169 Å, c = 9.871 Å
   Er (0.000, 0.000, 0.000): 10 Pt at 3.23–3.62 Å, 8 Si at 3.23 Å, 4 Er at 4.17 Å
   Si (0.000, 0.500, 0.250): 4 Pt at 2.38 Å, 4 Er at 3.23 Å
   Pt (0.500, 0.500, 0.133): 4 Si at 2.38 Å, 1 Pt at 2.63 Å, 5 Er at 3.23–3.62 Å

c) P4/nmm, 83.3 Å³ per formula unit, relative energy 0.0 kJ/mol; a = 4.099 Å, c = 9.919 Å; origin choice 2
   Er (0.250, 0.250, 0.252): 8 Si at 3.12–3.20 Å, 9 Pt at 3.14–3.72 Å, 4 Er at 4.10 Å
   Si (0.250, 0.750, 0.500): 4 Pt at 2.40 Å, 4 Er at 3.20 Å
   Si (0.250, 0.250, 0.864): 5 Pt at 2.35–2.46 Å, 4 Er at 3.12 Å
   Pt (0.250, 0.750, 0.000): 4 Si at 2.46 Å, 4 Pt at 2.90 Å, 4 Er at 3.23 Å
   Pt (0.250, 0.250, 0.627): 5 Si at 2.35–2.40 Å, 5 Er at 3.14–3.72 Å

## Crystal structures of ErRh4B4 (±6 kJ/mol)

1) I4_1/acd, 102.7 Å³ per formula unit, energy above the lowest 2.7 kJ/mol; a = 7.451 Å, c = 14.802 Å; origin choice 2
   Er (0.000, 0.250, 0.125): 12 Rh at 2.90–3.20 Å, 12 B at 2.94–3.20 Å
   B (0.331, 0.109, 0.043): 1 B at 1.76 Å, 5 Rh at 2.16–2.24 Å, 3 Er at 2.94–3.20 Å
   Rh (0.118, 0.401, 0.938): 5 B at 2.16–2.24 Å, 6 Rh at 2.68–3.07 Å, 3 Er at 2.90–3.20 Å

2) Ccce, 102.7 Å³ per formula unit, energy above the lowest 0.8 kJ/mol; a = 7.432 Å, b = 22.253 Å, c = 7.452 Å; origin choice 2
   Er (0.000, 0.583, 0.750): 12 Rh at 2.88–3.21 Å, 12 B at 2.93–3.22 Å
   Er (0.500, 0.750, 0.750): 12 Rh at 2.94–3.16 Å, 12 B at 2.96–3.12 Å
   B (0.640, 0.639, 0.921): 1 B at 1.77 Å, 5 Rh at 2.17–2.24 Å, 3 Er at 2.95–3.22 Å
   B (0.668, 0.529, 0.610): 1 B at 1.76 Å, 5 Rh at 2.14–2.23 Å, 3 Er at 2.93–3.20 Å
   B (0.852, 0.803, 0.915): 1 B at 1.77 Å, 5 Rh at 2.16–2.23 Å, 3 Er at 2.97–3.12 Å
   Rh (0.619, 0.542, 0.903): 5 B at 2.16–2.23 Å, 6 Rh at 2.69–3.05 Å, 3 Er at 2.88–3.19 Å
   Rh (0.651, 0.625, 0.633): 5 B at 2.14–2.24 Å, 6 Rh at 2.67–3.05 Å, 3 Er at 2.89–3.21 Å
   Rh (0.853, 0.707, 0.873): 5 B at 2.16–2.22 Å, 6 Rh at 2.66–3.11 Å, 3 Er at 2.94–3.16 Å

3) P4_2/nmc, 102.7 Å³ per formula unit, energy above the lowest 0.0 kJ/mol; a = 5.281 Å, c = 7.366 Å; origin choice 2
   Er (0.750, 0.250, 0.250): 12 Rh at 2.92–3.14 Å, 12 B at 3.00–3.12 Å
   B (0.420, 0.250, 0.898): 1 B at 1.80 Å, 5 Rh at 2.18–2.21 Å, 3 Er at 3.00–3.12 Å
   Rh (0.999, 0.250, 0.604): 5 B at 2.18–2.21 Å, 6 Rh at 2.63–3.05 Å, 3 Er at 2.92–3.14 Å